## Crystal structures (computed, ±1.2 kcal/mol per atom)

SnC8N6
Space group P31m (No. 157), 45 atoms in the conventional cell
Cell: a = 13.639 Å, c = 4.372 Å
Sn ×1; neighbours 6 N at 2.28–2.94 Å
Sn ×2; neighbours 6 N at 2.41–2.68 Å
C ×3; neighbours 3 C at 1.40–1.41 Å
C ×3; neighbours 1 N at 1.16 Å, 1 C at 1.41 Å
C ×6; neighbours 1 N at 1.17 Å, 1 C at 1.40 Å
C ×3; neighbours 3 C at 1.39 Å
C ×3; neighbours 1 N at 1.16 Å, 1 C at 1.39 Å
C ×6; neighbours 1 N at 1.16 Å, 1 C at 1.40 Å
N ×3; neighbours 1 C at 1.16 Å, 1 Sn at 2.94 Å
N ×6; neighbours 1 C at 1.17 Å, 1 Sn at 2.41 Å
N ×3; neighbours 1 C at 1.16 Å, 1 Sn at 2.28 Å
N ×6; neighbours 1 C at 1.16 Å, 1 Sn at 2.68 Å
Volume 234.8 Å³ per formula unit, formation energy 174 kcal/mol

K4Mn2S4O19
Space group P2_1/c (No. 14), 116 atoms in the conventional cell
Cell: a = 9.477 Å, b = 9.473 Å, c = 19.389 Å, β = 109.40 °
K ×4; neighbours 9 O at 2.69–3.33 Å
K ×4; neighbours 11 O at 2.55–3.54 Å
K ×4; neighbours 11 O at 2.57–3.51 Å
K ×4; neighbours 8 O at 2.60–3.34 Å
Mn ×4; neighbours 6 O at 1.81–2.13 Å
Mn ×4; neighbours 6 O at 1.83–2.30 Å
S ×4; neighbours 4 O at 1.45–1.51 Å
S ×4; neighbours 4 O at 1.45–1.49 Å
S ×4; neighbours 4 O at 1.46–1.48 Å
S ×4; neighbours 4 O at 1.45–1.50 Å
O ×4; neighbours 1 S at 1.49 Å, 1 Mn at 2.00 Å, 2 K at 2.92–2.96 Å
O ×4; neighbours 2 Mn at 1.81–1.83 Å
O ×4; neighbours 1 S at 1.50 Å, 1 Mn at 1.96 Å, 1 K at 2.78 Å
O ×4; neighbours 1 S at 1.45 Å, 4 K at 2.76–3.13 Å
O ×4; neighbours 1 S at 1.51 Å, 1 Mn at 2.00 Å, 3 K at 2.70–3.49 Å
O ×4; neighbours 1 S at 1.45 Å, 2 K at 2.57–2.82 Å
O ×4; neighbours 1 S at 1.47 Å, 1 Mn at 2.13 Å, 1 K at 2.79 Å
O ×4; neighbours 1 S at 1.49 Å, 1 Mn at 2.30 Å, 2 K at 2.83–2.91 Å
O ×4; neighbours 1 S at 1.46 Å, 3 K at 2.55–3.33 Å
O ×4; neighbours 1 S at 1.47 Å, 1 Mn at 2.15 Å, 1 K at 2.86 Å
O ×4; neighbours 1 S at 1.46 Å, 3 K at 2.67–3.06 Å
O ×4; neighbours 3 K at 3.06–3.54 Å
O ×4; neighbours 1 S at 1.48 Å, 1 Mn at 2.09 Å, 2 K at 2.69–3.34 Å
O ×4; neighbours 1 S at 1.47 Å, 1 Mn at 2.11 Å, 1 K at 2.76 Å
O ×4; neighbours 1 S at 1.46 Å, 4 K at 2.65–3.31 Å
O ×4; neighbours 1 S at 1.45 Å, 2 K at 2.60–2.82 Å
O ×4; neighbours 1 S at 1.48 Å, 1 Mn at 2.00 Å, 1 K at 2.83 Å
O ×4; neighbours 3 K at 2.92–3.51 Å
O ×4; neighbours 1 S at 1.49 Å, 1 Mn at 1.99 Å, 1 K at 2.83 Å
Volume 410.5 Å³ per formula unit, formation energy -1088 kcal/mol


## Crystal structure (±0.03 eV per atom)

Fe2AgGaTe4
Space group I-42m (No. 121), 16 atoms in the conventional cell
Cell: a = 6.198 Å, c = 12.131 Å
Ga ×2; neighbours 4 Te at 2.62 Å
Fe ×4; neighbours 4 Te at 2.65 Å
Ag ×2; neighbours 4 Te at 2.75 Å
Te ×8; neighbours 1 Ga at 2.62 Å, 2 Fe at 2.65 Å, 1 Ag at 2.75 Å
Volume 233.0 Å³ per formula unit, formation energy -1.09 eV per formula unit